## Crystal structures (computed, from a machine-learned potential, ±1.2 kcal/mol per atom)

Nb2Te4O13
Space group P-1 (No. 2), 76 atoms in the conventional cell
Cell: a = 7.548 Å, b = 12.599 Å, c = 12.667 Å, α = 115.99 °, β = 90.20 °, γ = 90.11 °
Nb ×2 at 0.6461 0.8000 0.9632; neighbours 6 O at 1.80–2.12 Å
Nb ×2 at 0.1038 0.2968 0.4718; neighbours 6 O at 1.80–2.12 Å
Nb ×2 at 0.8548 0.2065 0.0476; neighbours 6 O at 1.80–2.11 Å
Nb ×2 at 0.6025 0.2800 0.4641; neighbours 6 O at 1.80–2.13 Å
Te ×2 at 0.4490 0.7638 0.2875; neighbours 4 O at 1.86–2.17 Å
Te ×2 at 0.7013 0.5463 0.0108; neighbours 4 O at 1.87–2.21 Å
Te ×2 at 0.8788 0.0466 0.2402; neighbours 4 O at 1.89–2.42 Å
Te ×2 at 0.6232 0.4679 0.2973; neighbours 3 O at 1.87–1.89 Å
Te ×2 at 0.9755 0.2684 0.8081; neighbours 3 O at 1.87–1.92 Å
Te ×2 at 0.2151 0.0522 0.5187; neighbours 4 O at 1.86–2.43 Å
Te ×2 at 0.3726 0.0153 0.2045; neighbours 4 O at 1.88–2.29 Å
Te ×2 at 0.1222 0.4497 0.2754; neighbours 3 O at 1.86–1.90 Å
O ×2 at 0.6891 0.1403 0.3292; neighbours 1 Te at 1.89 Å, 1 Nb at 1.95 Å
O ×2 at 0.5389 0.5081 0.1006; neighbours 2 Te at 1.88–2.21 Å
O ×2 at 0.3902 0.1254 0.1362; neighbours 1 Nb at 1.89 Å, 1 Te at 1.93 Å
O ×2 at 0.1857 0.4371 0.6146; neighbours 1 Te at 1.89 Å, 1 Nb at 1.99 Å
O ×2 at 0.0674 0.1480 0.3233; neighbours 1 Te at 1.89 Å, 1 Nb at 2.01 Å
O ×2 at 0.3063 0.3626 0.1729; neighbours 1 Te at 1.90 Å, 1 Nb at 2.05 Å
O ×2 at 0.8784 0.7937 0.4308; neighbours 1 Te at 1.90 Å, 1 Nb at 2.02 Å
O ×2 at 0.5641 0.9306 0.1117; neighbours 1 Te at 1.88 Å, 1 Nb at 1.98 Å
O ×2 at 0.3715 0.2424 0.4369; neighbours 2 Nb at 1.80–2.12 Å
O ×2 at 0.0967 0.6899 0.0371; neighbours 1 Te at 1.88 Å, 1 Nb at 2.05 Å
O ×2 at 0.3966 0.6164 0.6135; neighbours 1 Te at 1.87 Å, 1 Nb at 1.95 Å
O ×2 at 0.1234 0.1635 0.0045; neighbours 2 Nb at 1.80–2.11 Å
O ×2 at 0.3750 0.7530 0.9310; neighbours 2 Nb at 1.80–2.12 Å
O ×2 at 0.6381 0.7050 0.0623; neighbours 1 Te at 1.87 Å, 1 Nb at 2.08 Å
O ×2 at 0.9339 0.3498 0.1919; neighbours 1 Te at 1.88 Å, 1 Nb at 2.01 Å
O ×2 at 0.1269 0.4034 0.8497; neighbours 2 Te at 1.92–2.05 Å
O ×2 at 0.1361 0.8843 0.8651; neighbours 1 Te at 1.89 Å, 1 Nb at 1.91 Å
O ×2 at 0.1271 0.6697 0.4986; neighbours 2 Nb at 1.80–2.13 Å
O ×2 at 0.3076 0.8589 0.2438; neighbours 2 Te at 1.86–2.29 Å
O ×2 at 0.6371 0.1874 0.5578; neighbours 1 Te at 1.90 Å, 1 Nb at 2.01 Å
O ×2 at 0.7910 0.3425 0.7674; neighbours 2 Te at 1.87–2.17 Å
O ×2 at 0.8209 0.0608 0.8955; neighbours 1 Te at 1.89 Å, 1 Nb at 2.01 Å
O ×2 at 0.6223 0.9019 0.3510; neighbours 2 Te at 1.93–2.04 Å
O ×2 at 0.4433 0.5785 0.3763; neighbours 1 Te at 1.89 Å, 1 Nb at 2.06 Å
O ×2 at 0.9435 0.0007 0.4026; neighbours 3 Te at 1.86–2.43 Å
O ×2 at 0.1526 0.3845 0.3802; neighbours 1 Te at 1.86 Å, 1 Nb at 1.96 Å
Volume 270.7 Å³ per formula unit, formation energy -773 kcal/mol

Li2CrH12P4O18
Space group P-1 (No. 2), 74 atoms in the conventional cell
Cell: a = 7.752 Å, b = 8.828 Å, c = 11.786 Å, α = 91.11 °, β = 90.09 °, γ = 116.03 °
Li ×2 at 0.9694 0.4439 0.2014; neighbours 4 O at 1.95–2.17 Å
Li ×2 at 0.7622 0.1119 0.6925; neighbours 4 O at 1.97–2.03 Å
Cr ×2 at 0.4922 0.2530 0.2479; neighbours 6 O at 2.02–2.37 Å
P ×2 at 0.6872 0.3636 0.5007; neighbours 4 O at 1.49–1.60 Å
P ×2 at 0.7097 0.3649 0.9860; neighbours 4 O at 1.49–1.61 Å
P ×2 at 0.7248 0.8603 0.4884; neighbours 4 O at 1.49–1.60 Å
P ×2 at 0.7020 0.8370 0.0071; neighbours 4 O at 1.49–1.60 Å
H ×2 at 0.9158 0.1441 0.1822; neighbours 1 O at 0.97 Å
H ×2 at 0.9371 0.1705 0.3105; neighbours 1 O at 0.96 Å
H ×2 at 0.7473 0.1440 0.4880; neighbours 1 O at 1.01 Å
H ×2 at 0.7383 0.1307 0.9920; neighbours 1 O at 1.00 Å
H ×2 at 0.5609 0.9909 0.1811; neighbours 1 O at 0.98 Å
H ×2 at 0.5964 0.0088 0.3109; neighbours 1 O at 0.99 Å
H ×2 at 0.9557 0.7247 0.1792; neighbours 1 O at 0.97 Å
H ×2 at 0.9065 0.6812 0.3045; neighbours 1 O at 0.97 Å
H ×2 at 0.8579 0.6880 0.9909; neighbours 1 O at 1.00 Å
H ×2 at 0.8574 0.6931 0.4996; neighbours 1 O at 1.01 Å
H ×2 at 0.6650 0.5500 0.8086; neighbours 1 O at 0.97 Å
H ×2 at 0.6568 0.5466 0.6785; neighbours 1 O at 0.98 Å
O ×2 at 0.7416 0.2148 0.9355; neighbours 1 H at 1.00 Å, 1 P at 1.56 Å
O ×2 at 0.7430 0.2254 0.5478; neighbours 1 H at 1.01 Å, 1 P at 1.57 Å, 1 Li at 2.03 Å
O ×2 at 0.0015 0.6938 0.2476; neighbours 2 H at 0.97 Å, 2 Li at 2.00–2.17 Å
O ×2 at 0.0290 0.7688 0.7594; neighbours 2 H at 0.96 Å, 1 Li at 1.95 Å
O ×2 at 0.7994 0.5255 0.5640; neighbours 1 P at 1.49 Å
O ×2 at 0.8242 0.5181 0.9175; neighbours 1 P at 1.50 Å, 1 Li at 2.05 Å
O ×2 at 0.7357 0.3798 0.1119; neighbours 1 P at 1.49 Å, 1 Li at 1.95 Å, 1 Cr at 2.37 Å
O ×2 at 0.6936 0.3632 0.3738; neighbours 1 P at 1.50 Å, 1 Cr at 2.05 Å
O ×2 at 0.5111 0.0167 0.2515; neighbours 2 H at 0.98 Å, 1 Li at 2.03 Å, 1 Cr at 2.16 Å
O ×2 at 0.8608 0.7816 0.0411; neighbours 1 H at 1.00 Å, 1 P at 1.56 Å
O ×2 at 0.8761 0.7958 0.4554; neighbours 1 H at 1.01 Å, 1 P at 1.56 Å
O ×2 at 0.4706 0.3041 0.5409; neighbours 2 P at 1.60 Å
O ×2 at 0.4906 0.3210 0.9556; neighbours 2 P at 1.60 Å
O ×2 at 0.7267 0.9878 0.0781; neighbours 1 P at 1.50 Å
O ×2 at 0.7433 0.9986 0.4099; neighbours 1 P at 1.50 Å
O ×2 at 0.7275 0.9032 0.6118; neighbours 1 P at 1.49 Å, 1 Li at 1.97 Å, 1 Cr at 2.36 Å
O ×2 at 0.6947 0.8559 0.8819; neighbours 1 P at 1.49 Å, 1 Cr at 2.02 Å
O ×2 at 0.5834 0.5488 0.7454; neighbours 2 H at 0.97 Å, 1 Cr at 2.08 Å
Volume 362.3 Å³ per formula unit, formation energy -1556 kcal/mol

Ga3BN4
Space group P-43m (No. 215), 8 atoms in the conventional cell
Cell: a = 4.274 Å
Ga ×3 at 0.5000 0.5000 0.0000; neighbours 4 N at 1.93 Å
B ×1 at 0.0000 0.0000 0.0000; neighbours 4 N at 1.64 Å
N ×4 at 0.7782 0.7782 0.2218; neighbours 1 B at 1.64 Å, 3 Ga at 1.93 Å
Volume 78.1 Å³ per formula unit, formation energy -114 kcal/mol

KSrMg14
Space group P-6m2 (No. 187), 16 atoms in the conventional cell
Cell: a = 6.784 Å, c = 10.563 Å
K ×1 at 0.6667 0.3333 0.0000; neighbours 12 Mg at 3.37–3.39 Å
Sr ×1 at 0.6667 0.3333 0.5000; neighbours 12 Mg at 3.36–3.39 Å
Mg ×3 at 0.6735 0.8367 0.0000; neighbours 10 Mg at 3.24–3.46 Å, 2 K at 3.39 Å
Mg ×3 at 0.6785 0.8393 0.5000; neighbours 10 Mg at 3.23–3.51 Å, 2 Sr at 3.39 Å
Mg ×6 at 0.8441 0.1559 0.2503; neighbours 8 Mg at 3.17–3.39 Å, 1 Sr at 3.36 Å, 1 K at 3.37 Å
Mg ×2 at 0.3333 0.6667 0.2525; neighbours 12 Mg at 3.31–3.39 Å
Volume 421.1 Å³ per formula unit, formation energy 42 kcal/mol

LiTc2Pd
Space group Fm-3m (No. 225), 16 atoms in the conventional cell
Cell: a = 6.063 Å
Li ×4 at 0.0000 0.0000 0.5000; neighbours 8 Tc at 2.63 Å, 6 Pd at 3.03 Å
Tc ×8 at 0.7500 0.7500 0.7500; neighbours 4 Li at 2.63 Å, 4 Pd at 2.63 Å, 6 Tc at 3.03 Å
Pd ×4 at 0.0000 0.0000 0.0000; neighbours 8 Tc at 2.63 Å, 6 Li at 3.03 Å
Volume 55.7 Å³ per formula unit, formation energy 56 kcal/mol

ReTe7O7F32
Space group P-1 (No. 2), 94 atoms in the conventional cell
Cell: a = 10.645 Å, b = 11.310 Å, c = 12.308 Å, α = 81.63 °, β = 81.03 °, γ = 85.15 °
Re ×2 at 0.7886 0.6210 0.3609; neighbours 5 O at 1.65–1.96 Å, 1 F at 2.23 Å
Te ×2 at 0.3149 0.1639 0.8795; neighbours 2 F at 1.83–2.07 Å, 2 O at 1.89–1.96 Å
Te ×2 at 0.8451 0.0858 0.1441; neighbours 5 F at 1.82 Å, 1 O at 1.89 Å
Te ×2 at 0.9496 0.7935 0.5068; neighbours 5 F at 1.82 Å, 1 O at 1.87 Å
Te ×2 at 0.5004 0.2217 0.5361; neighbours 5 F at 1.82–1.84 Å, 1 O at 1.85 Å
Te ×2 at 0.6076 0.4927 0.1905; neighbours 5 F at 1.82–1.84 Å, 1 O at 1.86 Å
Te ×2 at 0.0846 0.5580 0.1950; neighbours 5 F at 1.82 Å, 1 O at 1.87 Å
Te ×2 at 0.3404 0.0742 0.1650; neighbours 5 F at 1.82–1.85 Å, 1 O at 1.86 Å
O ×2 at 0.3280 0.2614 0.5725; neighbours 1 Te at 1.85 Å, 1 Re at 1.93 Å
O ×2 at 0.7887 0.9670 0.0733; neighbours 2 Te at 1.89 Å
O ×2 at 0.3380 0.3938 0.7350; neighbours 1 Te at 1.86 Å, 1 Re at 1.96 Å
O ×2 at 0.9117 0.5552 0.2522; neighbours 1 Te at 1.87 Å, 1 Re at 1.91 Å
O ×2 at 0.9246 0.6856 0.4121; neighbours 1 Te at 1.87 Å, 1 Re at 1.90 Å
O ×2 at 0.3934 0.1171 0.0144; neighbours 2 Te at 1.86–1.96 Å
O ×2 at 0.2393 0.4973 0.5446; neighbours 1 Re at 1.65 Å
F ×2 at 0.8273 0.8827 0.8427; neighbours 1 Te at 1.82 Å
F ×2 at 0.2532 0.5559 0.1363; neighbours 1 Te at 1.83 Å
F ×2 at 0.2053 0.2667 0.9565; neighbours 1 Te at 1.83 Å
F ×2 at 0.1851 0.2573 0.3901; neighbours 1 Te at 1.83 Å
F ×2 at 0.9134 0.1539 0.5911; neighbours 1 Te at 1.82 Å
F ×2 at 0.5440 0.5093 0.7167; neighbours 1 Te at 1.83 Å
F ×2 at 0.7555 0.4877 0.0933; neighbours 1 Te at 1.82 Å
F ×2 at 0.0911 0.7169 0.2055; neighbours 1 Te at 1.83 Å
F ×2 at 0.6996 0.9724 0.6864; neighbours 1 Te at 1.82 Å
F ×2 at 0.5347 0.3796 0.4978; neighbours 1 Te at 1.83 Å
F ×2 at 0.9559 0.1254 0.0181; neighbours 1 Te at 1.82 Å
F ×2 at 0.7312 0.0451 0.2687; neighbours 1 Te at 1.83 Å
F ×2 at 0.8988 0.2038 0.2078; neighbours 1 Te at 1.82 Å
F ×2 at 0.5446 0.3917 0.1133; neighbours 1 Te at 1.82 Å
F ×2 at 0.8670 0.4816 0.6670; neighbours 1 Te at 1.83 Å
F ×2 at 0.0440 0.5984 0.0551; neighbours 1 Te at 1.82 Å
F ×2 at 0.6337 0.7775 0.8054; neighbours 1 Te at 1.82 Å
F ×2 at 0.4552 0.3796 0.9011; neighbours 1 Te at 1.84 Å
F ×2 at 0.7252 0.1929 0.0890; neighbours 1 Te at 1.82 Å
F ×2 at 0.3276 0.6340 0.7202; neighbours 1 Te at 1.83 Å
F ×2 at 0.0873 0.3995 0.1802; neighbours 1 Te at 1.83 Å
F ×2 at 0.5364 0.2288 0.6767; neighbours 1 Te at 1.84 Å
F ×2 at 0.4916 0.9732 0.8202; neighbours 1 Te at 1.85 Å
F ×2 at 0.3314 0.8197 0.5038; neighbours 1 Te at 1.82 Å
F ×2 at 0.4703 0.0646 0.5817; neighbours 1 Te at 1.82 Å
F ×2 at 0.9655 0.9810 0.2005; neighbours 1 Te at 1.82 Å
F ×2 at 0.0194 0.1040 0.4004; neighbours 1 Te at 1.82 Å
F ×2 at 0.3180 0.9208 0.1439; neighbours 1 Te at 1.83 Å
F ×2 at 0.4760 0.2087 0.3950; neighbours 1 Te at 1.82 Å
F ×2 at 0.0542 0.6798 0.5757; neighbours 1 Te at 1.83 Å
F ×2 at 0.8093 0.7834 0.2343; neighbours 1 Te at 2.07 Å, 1 Re at 2.23 Å
F ×2 at 0.1542 0.0881 0.5567; neighbours 1 Te at 1.83 Å
Volume 722.5 Å³ per formula unit, formation energy -2075 kcal/mol

YMn2O5
Space group Pbam (No. 55), 32 atoms in the conventional cell
Cell: a = 7.230 Å, b = 8.463 Å, c = 5.655 Å
Y ×4 at 0.6379 0.3284 0.0000; neighbours 8 O at 2.32–2.45 Å
Mn ×4 at 0.9118 0.1501 0.5000; neighbours 5 O at 1.90–2.01 Å
Mn ×4 at 0.5000 0.0000 0.2546; neighbours 6 O at 1.86–1.92 Å, 1 Mn at 2.78 Å
O ×4 at 0.5000 0.5000 0.2709; neighbours 2 Mn at 1.92 Å, 2 Y at 2.33 Å
O ×4 at 0.6633 0.0556 0.0000; neighbours 2 Mn at 1.92 Å, 2 Y at 2.32–2.40 Å
O ×4 at 0.6516 0.0676 0.5000; neighbours 3 Mn at 1.86–2.01 Å
O ×8 at 0.8954 0.2936 0.2428; neighbours 2 Mn at 1.90 Å, 2 Y at 2.33–2.45 Å
Volume 86.5 Å³ per formula unit, formation energy -496 kcal/mol

C15H42Br9N9Sb2
Space group P-1 (No. 2), 154 atoms in the conventional cell
Cell: a = 10.860 Å, b = 11.981 Å, c = 14.670 Å, α = 70.30 °, β = 88.02 °, γ = 84.57 °
Sb: neighbours 5 to 6 Br at 2.57–3.10 Å
H: neighbours 0 to 1 N at 1.01 Å, 0 to 1 C at 1.08 Å
C: neighbours 1 to 3 N at 1.33–1.46 Å, 0 to 3 H at 1.08 Å
Br: neighbours 1 to 2 Sb at 2.57–3.10 Å
N: neighbours 0 to 2 H at 1.01 Å, 1 to 3 C at 1.33–1.46 Å
Volume 894.5 Å³ per formula unit, formation energy -444 kcal/mol


## Crystal structures (±5 kJ/mol per atom)

LiFeC2O6
Space group Cc (No. 9), 40 atoms in the conventional cell
Cell: a = 5.385 Å, b = 11.729 Å, c = 7.865 Å, β = 102.51 °
Li ×4; neighbours 4 O at 1.89–2.08 Å
Fe ×4; neighbours 6 O at 1.93–2.10 Å
C ×4; neighbours 3 O at 1.28–1.29 Å
C ×4; neighbours 3 O at 1.26–1.30 Å
O ×4; neighbours 1 C at 1.29 Å, 1 Fe at 1.98 Å, 1 Li at 2.00 Å
O ×4; neighbours 1 C at 1.29 Å, 1 Fe at 2.06 Å, 1 Li at 2.08 Å
O ×4; neighbours 1 C at 1.28 Å, 1 Li at 1.89 Å, 1 Fe at 2.10 Å
O ×4; neighbours 1 C at 1.30 Å, 1 Li at 1.91 Å, 1 Fe at 2.04 Å
O ×4; neighbours 1 C at 1.26 Å, 1 Fe at 1.93 Å
O ×4; neighbours 1 C at 1.28 Å, 1 Fe at 2.04 Å
Volume 121.2 Å³ per formula unit, formation energy −1581 kJ/mol

---

NiH8I2O10
Space group P2_1/c (No. 14), 42 atoms in the conventional cell
Cell: a = 8.174 Å, b = 6.486 Å, c = 8.450 Å, β = 99.25 °
Ni ×2; neighbours 6 O at 2.01–2.08 Å
H ×4; neighbours 1 O at 0.98 Å
H ×4; neighbours 1 O at 0.98 Å
H ×4; neighbours 1 O at 0.98 Å
H ×4; neighbours 1 O at 0.98 Å
I ×4; neighbours 3 O at 1.80–1.82 Å
O ×4; neighbours 1 I at 1.82 Å, 1 Ni at 2.06 Å
O ×4; neighbours 1 I at 1.80 Å
O ×4; neighbours 1 I at 1.81 Å
O ×4; neighbours 2 H at 0.98 Å, 1 Ni at 2.01 Å
O ×4; neighbours 2 H at 0.98 Å, 1 Ni at 2.08 Å
Volume 221.1 Å³ per formula unit, formation energy −1811 kJ/mol

---

TiO2
Space group Pbcn (No. 60), 12 atoms in the conventional cell
Cell: a = 4.520 Å, b = 5.489 Å, c = 4.880 Å
Ti ×4; neighbours 6 O at 1.86–2.08 Å
O ×8; neighbours 3 Ti at 1.86–2.08 Å
Volume 30.3 Å³ per formula unit, formation energy −949 kJ/mol